## Lowest-energy products of mixtures of solids, 0 K (calculated, machine-learned potential)

H2O + TcO2: no products of lower energy found

PtS2 + CdS: no products of lower energy found

2 Ga2S3 + 3 Hf -> 4 Ga + 3 HfS2
Formation energies (kJ/mol): Ga2S3 −418.42; Hf 0.00; Ga 0.00; HfS2 −515.11.
ΔE = 4×(0.00) + 3×(−515.11) − 2×(−418.42) − 3×(0.00) ≈ −708 ± 40 kJ/mol

SnBr2 + CeBr3: no products of lower energy found

YbF3 + RuF4: no products of lower energy found

AuBr3 + Fe -> Au + FeBr3
Formation energies (kJ/mol): AuBr3 −39; Fe 0; Au 0; FeBr3 −253.
ΔE = 1×(0) + 1×(−253) − 1×(−39) − 1×(0) = −214 ± 10 kJ/mol


5 OsBr4 + 4 Ta = 5 Os + 4 TaBr5   -2021 ± 60 kJ/mol
Hf3N4 + 4 Al = HfAl2 + 2 AlN + 2 HfN   -292 ± 90 kJ/mol
GeCl4 + 3 Ni = 2 NiCl2 + NiGe   -141 ± 15 kJ/mol
Ho2S3 + Al: no products of lower energy found
Nd2Te3 + SrTe: no products of lower energy found
ZrSe2 + 4 Na = Zr + 2 Na2Se   -294 ± 30 kJ/mol
Rb2S + Pt: no products of lower energy found
Cs2Se + Pm = 2 Cs + PmSe   -47 ± 15 kJ/mol
10 ErF3 + 3 Rb = Er + 3 RbEr3F10   -178 ± 80 kJ/mol
EuBr2 + CaBr2: no products of lower energy found


Li3N + Ho ⟶ 3 Li + HoN
Formation energies (eV): Li3N -1.74; Ho 0.00; Li 0.00; HoN -3.83.
ΔE = 3×(0.00) + 1×(-3.83) − 1×(-1.74) − 1×(0.00) = -2.09 ± 0.4 eV

PuF4 + ZrF4: no products of lower energy found

3 CdS + K2S ⟶ K2Cd3S4
Formation energies (eV): CdS -1.60; K2S -3.76; K2Cd3S4 -9.22.
ΔE = 1×(-9.22) − 3×(-1.60) − 1×(-3.76) = -0.66 ± 0.2 eV


PmI3 + Cd: no products of lower energy found
EuBr2 + RhBr3: no products of lower energy found
RhCl3 + Hg2Cl2: no products of lower energy found
3 K2O + Nb -> 5 K + KNbO3   -2.92 ± 0.2 eV
Rh2S3 + Al2S3: no products of lower energy found
MoS2 + MgS: no products of lower energy found
RuSe2 + 2 Zn -> Ru + 2 ZnSe   -2.01 ± 0.19 eV
In2S3 + H2S: no products of lower energy found


AcBr3 + NbBr5: no products of lower energy found
Cr2O3 + Mo: no products of lower energy found
BeS + Os: no products of lower energy found
Sc2Te3 + Cd: no products of lower energy found
IrF3 + CF4: no products of lower energy found
OsCl4 + TcCl4: no products of lower energy found
TaCl5 + Ru: no products of lower energy found
3 EuO + 2 Dy -> 3 Eu + Dy2O3   -20 ± 4 kcal/mol


PtI4 + 4 Li -> Pt + 4 LiI   -246 ± 4 kcal/mol
PbO2 + Sc2O3: no products of lower energy found
YI3 + Lu: no products of lower energy found
MgF2 + Be: no products of lower energy found